Crystal structure (calculated, from a machine-learned potential, ±5 kJ/mol per atom)

### Mn3Cd
Space group Fm-3m (No. 225), 16 atoms in the conventional cell
Cell: a = 6.353 Å
Mn ×8; neighbours 10 Mn at 2.75–3.18 Å, 4 Cd at 2.75 Å
Mn ×4; neighbours 8 Mn at 2.75 Å, 6 Cd at 3.18 Å
Cd ×4; neighbours 14 Mn at 2.75–3.18 Å
Volume 64.1 Å³ per formula unit, formation energy 68 kJ/mol